# Crystal structures (computed, machine-learned potential, ±3 kJ/mol per atom)

K2AgLaCl6
Space group Fm-3m (No. 225), 40 atoms in the conventional cell
Cell: a = 10.813 Å
K ×8 at 0.7500 0.2500 0.7500
La ×4 at 0.0000 0.5000 0.0000
Ag ×4 at 0.5000 0.5000 0.0000
Cl ×24 at 0.7530 0.0000 0.0000
Volume 316.0 Å³ per formula unit, formation energy -1964 kJ/mol
Same arrangement of atoms: K2NaTaBr6, Sr2CrBiO6, Sr2ErReO6, Sr2NdSbO6

---

K2AgLuCl6
Space group Fm-3m (No. 225), 40 atoms in the conventional cell
Cell: a = 10.432 Å
K ×8 at 0.2500 0.7500 0.7500
Lu ×4 at 0.0000 0.0000 0.5000
Ag ×4 at 0.0000 0.5000 0.5000
Cl ×24 at 0.7444 0.0000 0.0000
Volume 283.8 Å³ per formula unit, formation energy -1992 kJ/mol
Same arrangement of atoms: Cs2AgLaCl6, NdEu2SbO6, Ba2MgOsO6, Ba2TbZrO6

---

K2AgNdCl6
Space group Fm-3m (No. 225), 40 atoms in the conventional cell
Cell: a = 10.684 Å
K ×8 at 0.2500 0.2500 0.7500
Nd ×4 at 0.5000 0.5000 0.5000
Ag ×4 at 0.0000 0.5000 0.5000
Cl ×24 at 0.2497 0.5000 0.5000
Volume 304.9 Å³ per formula unit, formation energy -1966 kJ/mol
Same arrangement of atoms: Cs2NaPrBr6, Eu2AlTaO6, Na2CuInBr6, K2LiTaI6

---

K2AgPrCl6
Space group Fm-3m (No. 225), 40 atoms in the conventional cell
Cell: a = 10.715 Å
K ×8 at 0.2500 0.7500 0.7500
Pr ×4 at 0.0000 0.0000 0.0000
Ag ×4 at 0.5000 0.5000 0.5000
Cl ×24 at 0.7491 0.5000 0.5000
Volume 307.6 Å³ per formula unit, formation energy -1960 kJ/mol
Same arrangement of atoms: K2AgGaBr6, Rb2TlPdF6, Rb2AlAuI6, K2LiCeF6

---

K2AgTaCl6
Space group Fm-3m (No. 225), 40 atoms in the conventional cell
Cell: a = 10.233 Å
K ×8 at 0.7500 0.2500 0.2500
Ta ×4 at 0.5000 0.0000 0.5000
Ag ×4 at 0.5000 0.0000 0.0000
Cl ×24 at 0.5000 0.0000 0.2595
Volume 267.9 Å³ per formula unit, formation energy -1451 kJ/mol
Same arrangement of atoms: Rb2AgRhF6, K2LiCoF6, Rb2ScAuI6, Ba2GdSbO6

---

K2TlAgCl6
Space group Fm-3m (No. 225), 40 atoms in the conventional cell
Cell: a = 10.351 Å
K ×8 at 0.2500 0.2500 0.2500
Tl ×4 at 0.0000 0.5000 0.0000
Ag ×4 at 0.0000 0.0000 0.0000
Cl ×24 at 0.7458 0.0000 0.0000
Volume 277.3 Å³ per formula unit, formation energy -1307 kJ/mol
Same arrangement of atoms: Cs2TlYCl6, Ca2DySbO6, Na2LiIrF6, K2CuNdBr6